Mixtures of solids and their lowest-energy products at 0 K (calculated)

3 ReSe2 + 7 Pd -> Re3Pd + 6 PdSe
Formation energies (kJ/mol): ReSe2 -130; Pd 0; Re3Pd -23; PdSe -75.
ΔE = 1×(-23) + 6×(-75) − 3×(-130) − 7×(0) = -83 ± 60 kJ/mol

RuBr3 + Cr -> Ru + CrBr3
Formation energies (kJ/mol): RuBr3 -138; Cr 0; Ru 0; CrBr3 -388.
ΔE = 1×(0) + 1×(-388) − 1×(-138) − 1×(0) = -250 ± 10 kJ/mol

7 SiS2 + 11 Tc -> 7 TcS2 + Tc4Si7
Formation energies (kJ/mol): SiS2 -227.7; Tc 0.0; TcS2 -199.6; Tc4Si7 -580.9.
ΔE = 7×(-199.6) + 1×(-580.9) − 7×(-227.7) − 11×(0.0) ≈ -384 ± 110 kJ/mol

ReSe2 + Tb2Se3: no products of lower energy found
La2Se3 + Fe: no products of lower energy found
Dy2S3 + 3 Ba → 2 Dy + 3 BaS   -2.73 ± 0.3 eV
Re2O7 + Tl2O3 → O2 + 2 TlReO4   -0.31 ± 0.3 eV

ReSe2 + Sm2Se3: no products of lower energy found
Lu2Se3 + Tb2Se3: no products of lower energy found
Sm2O3 + Tl2O3: no products of lower energy found
YBr3 + WBr4: no products of lower energy found
TmBr3 + OsBr4: no products of lower energy found
Tb2S3 + Sn: no products of lower energy found

ReSe2 + Lu2Se3: no products of lower energy found
PbS + RuS2: no products of lower energy found

3 ReSe2 + 4 Gd ⟶ 3 Re + 2 Gd2Se3   -17.62 ± 0.5 eV
3 CoCl2 + 5 Ga ⟶ 2 GaCl3 + 3 CoGa   -3.02 ± 0.3 eV
EuCl3 + PbCl2: no products of lower energy found
Dy2Se3 + Cu: no products of lower energy found
3 XeF2 + 2 Al ⟶ 3 Xe + 2 AlF3   -26.69 ± 0.2 eV
TaI5 + CoI2: no products of lower energy found
8 CrTe3 + 9 Mo ⟶ 4 Cr2Te3 + 3 Mo3Te4   -5.98 ± 1.5 eV
SnCl2 + Sm ⟶ Sn + SmCl2   -4.85 ± 0.08 eV
LaN + Ca3N2: no products of lower energy found
2 Ga2O3 + 3 U ⟶ 4 Ga + 3 UO2   -11.12 ± 0.3 eV

Median bond lengths in relaxed crystals

| bond | neighbours | average length, median (Å) | average length, middle 80% (Å) | crystals | example |
| --- | --- | --- | --- | --- | --- |
| Re–Se | 6 | 2.53 | 2.51–2.57 | 7 | GaTa2Re2Se8 |

Mixtures of solids and their lowest-energy products at 0 K

ReSe2 + RuSe2: no products of lower energy found

3 TiF4 + 4 Er -> 3 Ti + 4 ErF3
Formation energies (eV): TiF4 -17.33; Er 0.00; Ti 0.00; ErF3 -17.69.
ΔE = 3×(0.00) + 4×(-17.69) − 3×(-17.33) − 4×(0.00) = -18.77 ± 0.4 eV

TiO2 + Cr2O3: no products of lower energy found

SiO2 + Ga: no products of lower energy found

Sm2Te3 + Dy -> DyTe + 2 SmTe
Formation energies (eV): Sm2Te3 -8.409; Dy 0.000; DyTe -3.149; SmTe -3.785.
ΔE = 1×(-3.149) + 2×(-3.785) − 1×(-8.409) − 1×(0.000) ≈ -2.31 ± 0.2 eV

IrO2 + As2O5: no products of lower energy found

XReSi in P-62m (No. 189): X = Ti, Zr and Hf (±0.05 eV/atom)

| compound | a (Å) | c (Å) | volume per formula unit (Å³) | X–Si distance (Å) | formation energy from the elements (eV/atom) |
| --- | --- | --- | --- | --- | --- |
| TiReSi | 6.763 | 3.232 | 42.7 | 2.62 | -0.704 |
| ZrReSi | 6.940 | 3.419 | 47.5 | 2.72 | -0.801 |
| HfReSi | 6.906 | 3.390 | 46.7 | 2.70 | -0.814 |

Crystal structures of Re3Sn (±0.6 kcal/mol)

a) Imm2, 63.4 Å³ per formula unit, relative energy 0.1 kcal/mol; a = 4.022 Å, b = 8.074 Å, c = 3.903 Å
   Re (0.000, 0.252, 0.476): 8 Re at 2.64–2.96 Å, 4 Sn at 2.72–2.92 Å
   Re (0.500, 0.000, 0.535): 8 Re at 2.64–2.96 Å, 4 Sn at 2.74–2.86 Å
   Sn (0.500, 0.500, 0.513): 12 Re at 2.72–2.92 Å

b) P6_3/mmc, 62.9 Å³ per formula unit, relative energy 0.0 kcal/mol; a = 5.643 Å, c = 4.558 Å
   Re (0.331, 0.165, 0.750): 8 Re at 2.79–2.84 Å, 4 Sn at 2.81 Å
   Sn (0.667, 0.333, 0.250): 12 Re at 2.81 Å

Crystal structures of LiSr2ReO6 (±6 kJ/mol)

1) Fm-3m, 118.7 Å³ per formula unit, relative energy 5.3 kJ/mol; a = 7.802 Å
   Sr (0.250, 0.250, 0.250): 12 O at 2.76 Å
   Li (0.000, 0.000, 0.000): 6 O at 2.04 Å
   Re (0.000, 0.500, 0.000): 6 O at 1.87 Å
   O (0.739, 0.500, 0.500): 1 Re at 1.87 Å, 1 Li at 2.04 Å, 4 Sr at 2.76 Å
2) I4/m, 119.6 Å³ per formula unit, relative energy 0.0 kJ/mol; a = 5.493 Å, c = 7.927 Å
   Sr (0.500, 0.000, 0.250): 12 O at 2.58–2.99 Å
   Li (0.500, 0.500, 0.000): 6 O at 2.06–2.09 Å
   Re (0.000, 0.000, 0.000): 6 O at 1.87 Å
   O (0.301, 0.225, 0.500): 1 Re at 1.87 Å, 1 Li at 2.06 Å, 4 Sr at 2.58–2.99 Å
   O (0.000, 0.000, 0.237): 1 Re at 1.88 Å, 1 Li at 2.09 Å, 4 Sr at 2.75 Å